# Relaxed crystal structures (calculated, ±0.05 eV/atom)

Mg14CeW
Space group P-6m2 (No. 187), 16 atoms in the conventional cell
Cell: a = 6.422 Å, c = 10.141 Å
Ce ×1 at 0.0000 0.0000 0.0000; neighbours 12 Mg at 3.21–3.27 Å
Mg ×3 at 0.0186 0.5093 0.0000; neighbours 10 Mg at 3.03–3.39 Å, 2 Ce at 3.21 Å
Mg ×3 at 0.9926 0.4963 0.5000; neighbours 10 Mg at 3.02–3.28 Å, 2 W at 3.21 Å
Mg ×6 at 0.1618 0.8382 0.2688; neighbours 1 W at 2.96 Å, 10 Mg at 3.02–3.30 Å, 1 Ce at 3.27 Å
Mg ×2 at 0.6667 0.3333 0.2324; neighbours 12 Mg at 3.06–3.26 Å
W ×1 at 0.0000 0.0000 0.5000; neighbours 12 Mg at 2.96–3.21 Å
Volume 362.3 Å³ per formula unit, formation energy 0.193 eV/atom

Ni13ZnGe8
Space group P3_121 (No. 152), 66 atoms in the conventional cell
Cell: a = 7.819 Å, c = 15.099 Å
Zn ×3 at 0.4985 0.0000 0.8333; neighbours 8 Ni at 2.50 Å, 6 Ge at 2.86 Å
Ni ×3 at 0.9945 0.0000 0.3333; neighbours 6 Ge at 2.42–2.60 Å, 6 Ni at 2.52–2.68 Å
Ni ×3 at 0.5071 0.0000 0.3333; neighbours 6 Ge at 2.42–2.59 Å, 6 Ni at 2.52–2.68 Å
Ni ×3 at 0.9958 0.0000 0.8333; neighbours 6 Ge at 2.48–2.62 Å, 6 Ni at 2.52–2.61 Å
Ni ×6 at 0.5031 0.0027 0.6674; neighbours 6 Ge at 2.44–2.87 Å, 1 Zn at 2.51 Å, 6 Ni at 2.52–2.65 Å
Ni ×6 at 0.5037 0.0041 0.5004; neighbours 6 Ge at 2.48–2.63 Å, 6 Ni at 2.52–2.61 Å
Ni ×6 at 0.3425 0.6653 0.4192; neighbours 5 Ge at 2.32–2.57 Å, 1 Zn at 2.50 Å, 5 Ni at 2.55–2.65 Å
Ni ×6 at 0.1638 0.8252 0.2455; neighbours 5 Ge at 2.32–2.53 Å, 1 Zn at 2.51 Å, 5 Ni at 2.55–2.68 Å
Ni ×6 at 0.1745 0.8398 0.9151; neighbours 5 Ge at 2.32–2.53 Å, 1 Zn at 2.52 Å, 5 Ni at 2.55–2.64 Å
Ge ×6 at 0.1201 0.8113 0.7492; neighbours 8 Ni at 2.38–2.87 Å, 1 Zn at 2.86 Å
Ge ×6 at 0.3153 0.6909 0.5874; neighbours 9 Ni at 2.39–2.79 Å, 1 Zn at 2.87 Å
Ge ×6 at 0.1679 0.8330 0.4130; neighbours 10 Ni at 2.32–2.63 Å
Ge ×6 at 0.1885 0.8733 0.0792; neighbours 9 Ni at 2.39–2.79 Å, 1 Zn at 2.86 Å
Volume 266.5 Å³ per formula unit, formation energy -0.349 eV/atom

BaPr2S4
Space group I-42d (No. 122), 28 atoms in the conventional cell
Cell: a = 8.779 Å, c = 8.733 Å
Ba ×4 at 0.0000 0.5000 0.7500; neighbours 8 S at 3.04–3.19 Å
Pr ×8 at 0.6244 0.7500 0.6250; neighbours 8 S at 2.84–3.17 Å
S ×16 at 0.1683 0.5776 0.0639; neighbours 4 Pr at 2.84–3.17 Å, 2 Ba at 3.04–3.19 Å
Volume 168.3 Å³ per formula unit, formation energy -2.418 eV/atom